# Crystal structures (calculated, ±5 kJ/mol per atom)

Pd2CdHg
Space group Cm (No. 8), 8 atoms in the conventional cell
Cell: a = 10.027 Å, b = 3.011 Å, c = 4.686 Å, β = 108.52 °
Cd ×2; neighbours 7 Pd at 2.78 Å, 2 Cd at 3.01 Å, 4 Hg at 3.07–3.38 Å
Hg ×2; neighbours 7 Pd at 2.78 Å, 2 Hg at 3.01 Å, 4 Cd at 3.07–3.38 Å
Pd ×2; neighbours 4 Hg at 2.78 Å, 3 Cd at 2.79 Å, 5 Pd at 2.91–3.26 Å
Pd ×2; neighbours 4 Cd at 2.78 Å, 3 Hg at 2.79 Å, 5 Pd at 2.91–3.26 Å
Volume 67.1 Å³ per formula unit, formation energy -144 kJ/mol

MgMo3Se2S4
Space group Cm (No. 8), 20 atoms in the conventional cell
Cell: a = 5.532 Å, b = 3.194 Å, c = 32.408 Å, β = 93.01 °
Mg ×2; neighbours 1 S at 2.68 Å, 1 Se at 2.85 Å
Mo ×2; neighbours 6 S at 2.41 Å
Mo ×2; neighbours 6 S at 2.41 Å
Mo ×2; neighbours 6 Se at 2.51 Å
Se ×2; neighbours 3 Mo at 2.51 Å
Se ×2; neighbours 3 Mo at 2.51 Å, 1 Mg at 2.85 Å
S ×2; neighbours 3 Mo at 2.41 Å
S ×2; neighbours 3 Mo at 2.41 Å
S ×2; neighbours 3 Mo at 2.41 Å, 1 Mg at 2.68 Å
S ×2; neighbours 3 Mo at 2.41 Å
Volume 286.0 Å³ per formula unit, formation energy -737 kJ/mol

LiV6O7F5
Space group P1 (No. 1), 19 atoms in the conventional cell
Cell: a = 4.802 Å, b = 5.487 Å, c = 7.588 Å, α = 84.54 °, β = 87.90 °, γ = 86.51 °
Li ×1; neighbours 2 F at 1.82 Å, 4 O at 2.07–2.17 Å
V ×1; neighbours 3 O at 1.87–1.97 Å, 3 F at 2.05–2.09 Å
V ×1; neighbours 5 O at 1.88–2.04 Å, 1 F at 2.44 Å
V ×1; neighbours 4 O at 1.88–1.99 Å, 2 F at 2.09–2.43 Å
V ×1; neighbours 3 O at 1.87–2.02 Å, 3 F at 2.05 Å
V ×1; neighbours 3 O at 1.84–1.96 Å, 3 F at 2.03 Å
V ×1; neighbours 3 O at 1.87–2.01 Å, 3 F at 2.04–2.09 Å
O ×1; neighbours 3 V at 1.87–1.94 Å
O ×1; neighbours 3 V at 1.95–2.04 Å, 1 Li at 2.07 Å
O ×1; neighbours 3 V at 1.97–1.99 Å, 1 Li at 2.15 Å
O ×1; neighbours 3 V at 1.94–1.99 Å, 1 Li at 2.10 Å
O ×1; neighbours 3 V at 1.84–1.99 Å
O ×1; neighbours 3 V at 1.97–2.02 Å, 1 Li at 2.17 Å
O ×1; neighbours 3 V at 1.87–1.96 Å
F ×1; neighbours 1 Li at 1.82 Å, 3 V at 2.05–2.43 Å
F ×1; neighbours 3 V at 2.04–2.06 Å
F ×1; neighbours 3 V at 2.03–2.09 Å
F ×1; neighbours 3 V at 2.05 Å
F ×1; neighbours 1 Li at 1.82 Å, 3 V at 2.04–2.44 Å
Volume 198.6 Å³ per formula unit, formation energy -4964 kJ/mol